# Crystal structures of SmPdSb (calculated, from a machine-learned potential, ±7 meV/atom)

a) P6/mmm, 64.1 Å³ per formula unit, energy above the lowest 631 meV/atom
   Sm: 2 Sm at 2.74–2.98 Å, 6 Pd at 3.24 Å, 6 Sb at 3.29 Å
   Sb: 2 Pd at 2.86 Å, 3 Sb at 2.94 Å, 6 Sm at 3.29 Å
   Pd: 2 Sb at 2.86 Å, 3 Pd at 2.94 Å, 6 Sm at 3.24 Å
b) P6_3mc, 67.2 Å³ per formula unit, energy above the lowest 0 meV/atom
   Sm: 6 Pd at 2.98–3.51 Å, 6 Sb at 3.12–3.34 Å, 8 Sm at 3.72–4.56 Å
   Sb: 4 Pd at 2.71–3.07 Å, 6 Sm at 3.12–3.34 Å
   Pd: 4 Sb at 2.71–3.07 Å, 6 Sm at 2.98–3.51 Å
c) P6_3/mmc, 68.6 Å³ per formula unit, energy above the lowest 24 meV/atom
   Sm: 6 Sb at 3.25 Å, 6 Pd at 3.25 Å, 8 Sm at 3.86–4.53 Å
   Sb: 3 Pd at 2.61 Å, 6 Sm at 3.25 Å
   Pd: 3 Sb at 2.61 Å, 6 Sm at 3.25 Å